Lowest-energy products of mixtures of solids, 0 K (computed, from a machine-learned potential)

3 PbI2 + 2 Ce ⟶ 3 Pb + 2 CeI3   -8.18 ± 0.2 eV
Gd2S3 + Rh2S3: no products of lower energy found
DyF3 + Zr: no products of lower energy found

---

2 AuF3 + CdF2 = CdAu2F8
Formation energies (eV): AuF3 -3.84; CdF2 -7.31; CdAu2F8 -15.74.
ΔE = 1×(-15.74) − 2×(-3.84) − 1×(-7.31) = -0.75 ± 0.08 eV

Pm2O3 + SiO2: no products of lower energy found